Lowest-energy products of mixtures of solids, 0 K (calculated)

3 XeF4 + 2 Mo ⟶ 3 Xe + 2 MoF6   -588 ± 8 kcal/mol
3 TlBr + Nd ⟶ 3 Tl + NdBr3   -83 ± 3 kcal/mol
LaBr3 + Al: no products of lower energy found
3 PbF2 + 2 Pu ⟶ 3 Pb + 2 PuF3   -277 ± 5 kcal/mol
H2O + WO3: no products of lower energy found
Sm2Se3 + Tb2Se3: no products of lower energy found

HCl + SrCl2: no products of lower energy found

AgI + Hg2I2: no products of lower energy found

3 MoSe2 + 4 Al = 3 Mo + 2 Al2Se3
Formation energies (kcal/mol): MoSe2 −53; Al 0; Mo 0; Al2Se3 −122.
ΔE = 3×(0) + 2×(−122) − 3×(−53) − 4×(0) = −85 ± 11 kcal/mol

ThBr4 + NdBr3: no products of lower energy found

3 IrSe2 + 4 Rh = 3 Ir + 2 Rh2Se3
Formation energies (kcal/mol): IrSe2 −26.8; Rh 0.0; Ir 0.0; Rh2Se3 −58.3.
ΔE = 3×(0.0) + 2×(−58.3) − 3×(−26.8) − 4×(0.0) ≈ −36 ± 11 kcal/mol

US3 + 2 Tm = 2 TmS + US
Formation energies (kcal/mol): US3 −131.2; Tm 0.0; TmS −103.6; US −82.0.
ΔE = 2×(−103.6) + 1×(−82.0) − 1×(−131.2) − 2×(0.0) ≈ −158 ± 12 kcal/mol

RbF + HoF3: no products of lower energy found

GeS2 + SnS = SnGeS3
Formation energies (kcal/mol): GeS2 −30.5; SnS −24.5; SnGeS3 −55.2.
ΔE = 1×(−55.2) − 1×(−30.5) − 1×(−24.5) ≈ 0 ± 3 kcal/mol

CdS + Ag: no products of lower energy found

GaF3 + GeF4: no products of lower energy found

RbCl + Th: no products of lower energy found
Zr3N4 + Sr3N2 → 3 SrZrN2   -68 ± 9 kcal/mol
EuCl2 + RhCl3: no products of lower energy found
5 Al2S3 + 15 Mn → 6 MnAl + 7 MnS + 2 MnAl2S4   -95 ± 30 kcal/mol